Relaxed crystal structures (computed, ±0.03 eV per atom)

MgCo2Y2O6
Space group P3m1 (No. 156), 11 atoms in the conventional cell
Cell: a = 3.466 Å, c = 13.354 Å
Y ×1 at 0.3333 0.6667 0.5577; neighbours 7 O at 2.05–2.64 Å
Y ×1 at 0.3333 0.6667 0.9765; neighbours 6 O at 2.20–2.33 Å
Mg ×1 at 0.0000 0.0000 0.3641; neighbours 6 O at 2.18–2.41 Å
Co ×1 at 0.0000 0.0000 0.7571; neighbours 5 O at 2.01–2.20 Å
Co ×1 at 0.6667 0.3333 0.2055; neighbours 4 O at 1.86–2.14 Å
O ×1 at 0.6667 0.3333 0.4288; neighbours 3 Mg at 2.18 Å, 3 Y at 2.64 Å
O ×1 at 0.0000 0.0000 0.9080; neighbours 1 Co at 2.01 Å, 3 Y at 2.20 Å
O ×1 at 0.0000 0.0000 0.5920; neighbours 3 Y at 2.05 Å, 1 Co at 2.20 Å
O ×1 at 0.6667 0.3333 0.0662; neighbours 1 Co at 1.86 Å, 3 Y at 2.33 Å
O ×1 at 0.3333 0.6667 0.2630; neighbours 3 Co at 2.14 Å, 3 Mg at 2.41 Å
O ×1 at 0.3333 0.6667 0.7322; neighbours 3 Co at 2.03 Å, 1 Y at 2.33 Å
Volume 138.9 Å³ per formula unit, formation energy -28.54 eV per formula unit

MgZn2Co4O8
Space group C2/m (No. 12), 30 atoms in the conventional cell
Cell: a = 9.964 Å, b = 5.734 Å, c = 6.060 Å, β = 121.92 °
Mg ×2 at 0.0000 0.5000 0.0000; neighbours 6 O at 2.04–2.08 Å
Zn ×4 at 0.8676 0.5000 0.5364; neighbours 4 O at 1.84–2.26 Å
Co ×2 at 0.0000 0.0000 0.0000; neighbours 6 O at 1.96–2.11 Å
Co ×4 at 0.2500 0.7500 0.0000; neighbours 6 O at 1.88–1.98 Å
Co ×2 at 0.0000 0.0000 0.5000; neighbours 6 O at 2.10–2.22 Å
O ×8 at 0.9809 0.7466 0.2339; neighbours 3 Co at 1.96–2.11 Å, 1 Zn at 2.00 Å, 1 Mg at 2.08 Å
O ×4 at 0.7690 0.0000 0.8183; neighbours 1 Zn at 1.84 Å, 3 Co at 1.88–1.96 Å
O ×4 at 0.7593 0.5000 0.7840; neighbours 3 Co at 1.98–2.22 Å, 1 Mg at 2.04 Å, 1 Zn at 2.26 Å
Volume 146.9 Å³ per formula unit, formation energy -23.05 eV per formula unit

MgZn4Co6O16
Space group Cm (No. 8), 54 atoms in the conventional cell
Cell: a = 9.744 Å, b = 5.759 Å, c = 10.287 Å, β = 114.96 °
Mg ×2 at 0.9293 0.0000 0.0148; neighbours 6 O at 1.92–2.20 Å
Zn ×2 at 0.3326 0.0000 0.9394; neighbours 4 O at 1.87–2.16 Å
Zn ×2 at 0.8277 0.0000 0.4787; neighbours 6 O at 2.04–2.15 Å
Zn ×2 at 0.2012 0.0000 0.5798; neighbours 4 O at 1.91–1.96 Å
Zn ×2 at 0.6479 0.0000 0.0796; neighbours 4 O at 1.88–2.01 Å
Co ×4 at 0.0268 0.7455 0.7587; neighbours 6 O at 1.87–1.92 Å
Co ×2 at 0.2287 0.0000 0.2632; neighbours 6 O at 1.83–1.94 Å
Co ×4 at 0.9792 0.7439 0.2697; neighbours 6 O at 1.81–1.93 Å
Co ×2 at 0.7722 0.0000 0.7467; neighbours 6 O at 1.85–1.93 Å
O ×2 at 0.9994 0.5000 0.8722; neighbours 2 Co at 1.92 Å, 2 Zn at 2.01 Å
O ×4 at 0.8600 0.7289 0.3651; neighbours 2 Co at 1.81–1.83 Å, 1 Zn at 2.05 Å
O ×4 at 0.7398 0.2137 0.8691; neighbours 1 Zn at 1.87 Å, 2 Co at 1.88–1.91 Å, 1 Mg at 2.20 Å
O ×2 at 0.5984 0.0000 0.3644; neighbours 2 Co at 1.82 Å, 1 Zn at 2.04 Å
O ×2 at 0.8610 0.0000 0.1649; neighbours 1 Zn at 1.88 Å, 2 Co at 1.90 Å, 1 Mg at 1.92 Å
O ×4 at 0.8190 0.2231 0.6423; neighbours 2 Co at 1.85–1.88 Å, 2 Zn at 1.91–2.15 Å
O ×4 at 0.5806 0.7251 0.1484; neighbours 2 Co at 1.90–1.93 Å, 1 Zn at 1.96 Å, 1 Mg at 2.01 Å
O ×2 at 0.0593 0.5000 0.6554; neighbours 3 Co at 1.87 Å
O ×2 at 0.8520 0.5000 0.1563; neighbours 3 Co at 1.91–1.94 Å, 1 Zn at 2.16 Å
O ×2 at 0.9894 0.0000 0.8578; neighbours 3 Co at 1.91–1.93 Å, 1 Mg at 1.94 Å
O ×2 at 0.0471 0.0000 0.6485; neighbours 2 Zn at 1.91–2.11 Å, 2 Co at 1.91 Å
O ×2 at 0.1091 0.0000 0.3701; neighbours 3 Co at 1.91–1.93 Å, 1 Zn at 1.96 Å
Volume 261.7 Å³ per formula unit, formation energy -38.34 eV per formula unit

MgZn2Co2O6
Space group P1 (No. 1), 11 atoms in the conventional cell
Cell: a = 5.098 Å, b = 5.110 Å, c = 5.626 Å, α = 93.56 °, β = 112.30 °, γ = 118.15 °
Mg ×1 at 0.4036 0.7086 0.1110; neighbours 6 O at 2.00–2.39 Å
Zn ×1 at 0.6793 0.3496 0.0173; neighbours 6 O at 2.04–2.23 Å
Zn ×1 at 0.0108 0.5089 0.5476; neighbours 5 O at 2.00–2.14 Å
Co ×1 at 0.2627 0.1143 0.4475; neighbours 5 O at 1.83–2.33 Å
Co ×1 at 0.9192 0.9933 0.8714; neighbours 4 O at 1.82–2.03 Å
O ×1 at 0.5415 0.1237 0.3143; neighbours 1 Co at 1.83 Å, 1 Mg at 2.00 Å, 2 Zn at 2.04–2.23 Å
O ×1 at 0.1166 0.3355 0.2066; neighbours 2 Co at 1.97–2.03 Å, 1 Mg at 2.04 Å, 1 Zn at 2.11 Å
O ×1 at 0.8492 0.7391 0.2991; neighbours 1 Co at 1.86 Å, 1 Mg at 2.03 Å, 2 Zn at 2.04–2.06 Å
O ×1 at 0.2266 0.2851 0.7582; neighbours 2 Co at 1.94–2.01 Å, 2 Zn at 2.06 Å, 1 Mg at 2.39 Å
O ×1 at 0.9396 0.6471 0.8466; neighbours 1 Co at 1.82 Å, 2 Zn at 2.00–2.06 Å, 1 Mg at 2.12 Å
O ×1 at 0.5009 0.9197 0.7681; neighbours 2 Co at 1.82–2.33 Å, 2 Zn at 2.09–2.14 Å, 1 Mg at 2.37 Å
Volume 114.2 Å³ per formula unit, formation energy -17.35 eV per formula unit


Relaxed crystal structures (±0.03 eV/atom)

### MgZnCo4O8
Space group P1 (No. 1), 14 atoms in the conventional cell
Cell: a = 2.864 Å, b = 6.752 Å, c = 7.512 Å, α = 106.35 °, β = 98.31 °, γ = 94.36 °
Mg ×1; neighbours 7 O at 2.03–2.45 Å
Zn ×1; neighbours 5 O at 2.02–2.15 Å
Co ×1; neighbours 6 O at 1.81–2.51 Å, 1 Co at 2.44 Å
Co ×1; neighbours 4 O at 1.84–1.91 Å
Co ×1; neighbours 6 O at 1.85–1.95 Å
Co ×1; neighbours 6 O at 1.87–1.93 Å, 1 Co at 2.44 Å
O ×1; neighbours 3 Co at 1.86–1.93 Å, 2 Mg at 2.05–2.12 Å
O ×1; neighbours 3 Co at 1.81–1.86 Å
O ×1; neighbours 1 Co at 1.85 Å, 1 Zn at 2.02 Å, 2 Mg at 2.03 Å
O ×1; neighbours 3 Co at 1.86–2.13 Å, 2 Mg at 2.22–2.28 Å
O ×1; neighbours 4 Co at 1.87–2.51 Å
O ×1; neighbours 2 Co at 1.91 Å, 2 Zn at 2.02–2.12 Å
O ×1; neighbours 2 Co at 1.89–1.91 Å, 2 Zn at 2.06–2.15 Å, 1 Mg at 2.45 Å
O ×1; neighbours 4 Co at 1.84–1.95 Å
Volume 136.9 Å³ per formula unit, formation energy -1.371 eV/atom

---

### MgZn4Co6O16
Space group P1 (No. 1), 27 atoms in the conventional cell
Cell: a = 5.684 Å, b = 5.695 Å, c = 9.513 Å, α = 82.95 °, β = 82.56 °, γ = 60.19 °
Mg ×1; neighbours 6 O at 2.02–2.28 Å
Zn ×1; neighbours 5 O at 2.02–2.08 Å
Zn ×1; neighbours 6 O at 2.07–2.13 Å
Zn ×1; neighbours 4 O at 1.91–2.01 Å
Zn ×1; neighbours 5 O at 1.87–2.31 Å
Co ×1; neighbours 6 O at 1.82–1.94 Å
Co ×1; neighbours 6 O at 1.82–2.02 Å
Co ×1; neighbours 6 O at 1.83–2.01 Å
Co ×1; neighbours 6 O at 1.82–1.99 Å
Co ×1; neighbours 6 O at 1.86–1.98 Å
Co ×1; neighbours 6 O at 1.83–2.03 Å
O ×1; neighbours 2 Co at 1.82 Å, 1 Zn at 2.03 Å
O ×1; neighbours 2 Co at 1.82 Å, 1 Zn at 2.13 Å
O ×1; neighbours 2 Co at 1.83–1.86 Å, 2 Zn at 2.07–2.30 Å
O ×1; neighbours 2 Co at 1.82 Å, 1 Mg at 2.02 Å
O ×1; neighbours 2 Co at 1.87–1.89 Å, 1 Zn at 2.05 Å, 1 Mg at 2.09 Å
O ×1; neighbours 2 Co at 1.83–1.86 Å, 2 Zn at 2.07–2.31 Å
O ×1; neighbours 1 Zn at 1.87 Å, 2 Co at 1.88–1.90 Å, 1 Mg at 2.02 Å
O ×1; neighbours 2 Co at 1.89 Å, 2 Zn at 1.93–2.09 Å
O ×1; neighbours 2 Co at 1.89 Å, 2 Zn at 1.91–2.07 Å
O ×1; neighbours 2 Zn at 1.88–2.02 Å, 2 Co at 1.88–1.90 Å
O ×1; neighbours 3 Co at 1.88 Å
O ×1; neighbours 3 Co at 1.92–1.98 Å, 1 Mg at 2.28 Å
O ×1; neighbours 3 Co at 1.94–2.03 Å, 1 Mg at 2.07 Å, 1 Zn at 2.08 Å
O ×1; neighbours 2 Zn at 1.87–2.06 Å, 2 Co at 1.99–2.02 Å, 1 Mg at 2.09 Å
O ×1; neighbours 2 Co at 1.90 Å, 2 Zn at 1.91–2.07 Å
O ×1; neighbours 3 Co at 1.91 Å, 1 Zn at 2.01 Å
Volume 264.3 Å³ per formula unit, formation energy -1.373 eV/atom

---

### MgZnCo4O8
Space group P1 (No. 1), 14 atoms in the conventional cell
Cell: a = 2.872 Å, b = 7.600 Å, c = 7.687 Å, α = 68.95 °, β = 82.36 °, γ = 79.74 °
Mg ×1; neighbours 6 O at 1.98–2.17 Å
Zn ×1; neighbours 4 O at 1.93–2.08 Å
Co ×1; neighbours 6 O at 1.86–1.99 Å
Co ×1; neighbours 4 O at 1.79–2.03 Å
Co ×1; neighbours 6 O at 1.88–1.95 Å
Co ×1; neighbours 6 O at 1.99–2.09 Å
O ×1; neighbours 3 Co at 1.92–2.09 Å, 2 Mg at 2.01 Å
O ×1; neighbours 3 Co at 1.88–1.91 Å, 1 Mg at 2.17 Å
O ×1; neighbours 2 Co at 1.79–1.85 Å, 1 Mg at 1.98 Å
O ×1; neighbours 2 Co at 1.98 Å, 2 Mg at 2.06–2.11 Å, 1 Zn at 2.08 Å
O ×1; neighbours 3 Co at 1.86–1.99 Å
O ×1; neighbours 2 Zn at 1.93–1.97 Å, 2 Co at 1.95–2.03 Å
O ×1; neighbours 3 Co at 1.92–2.03 Å, 1 Zn at 1.99 Å
O ×1; neighbours 4 Co at 1.88–2.01 Å
Volume 153.7 Å³ per formula unit, formation energy -1.374 eV/atom

---

### MgZnCo4O8
Space group Cm (No. 8), 28 atoms in the conventional cell
Cell: a = 14.749 Å, b = 2.855 Å, c = 7.678 Å, β = 118.22 °
Mg ×2; neighbours 5 O at 1.95–2.10 Å
Zn ×2; neighbours 5 O at 1.92–2.13 Å
Co ×2; neighbours 6 O at 1.86–1.91 Å
Co ×2; neighbours 6 O at 1.86–2.43 Å
Co ×2; neighbours 6 O at 1.87–1.99 Å
Co ×2; neighbours 6 O at 1.93–2.12 Å
O ×2; neighbours 3 Co at 1.87–2.03 Å, 2 Mg at 2.10 Å
O ×2; neighbours 2 Co at 1.99 Å, 1 Mg at 2.05 Å, 2 Zn at 2.13 Å
O ×2; neighbours 2 Co at 1.86 Å, 1 Zn at 1.92 Å
O ×2; neighbours 2 Co at 1.86–1.90 Å, 2 Mg at 1.95 Å
O ×2; neighbours 3 Co at 1.89–1.93 Å
O ×2; neighbours 5 Co at 1.87–2.43 Å
O ×2; neighbours 3 Co at 1.90–2.07 Å, 2 Zn at 2.10 Å
O ×2; neighbours 4 Co at 1.89–2.12 Å
Volume 142.4 Å³ per formula unit, formation energy -1.439 eV/atom

---

### Mg14ZnCoO16
Space group P4/mmm (No. 123), 32 atoms in the conventional cell
Cell: a = 8.389 Å, c = 4.193 Å
Mg ×2; neighbours 6 O at 2.07–2.10 Å
Mg ×4; neighbours 6 O at 2.10 Å
Mg ×4; neighbours 6 O at 2.10 Å
Mg ×4; neighbours 6 O at 2.10 Å
Zn ×1; neighbours 6 O at 2.10–2.12 Å
Co ×1; neighbours 6 O at 2.10–2.12 Å
O ×4; neighbours 5 Mg at 2.08–2.10 Å, 1 Zn at 2.12 Å
O ×4; neighbours 5 Mg at 2.07–2.10 Å, 1 Co at 2.12 Å
O ×4; neighbours 6 Mg at 2.10 Å
O ×1; neighbours 2 Zn at 2.10 Å, 4 Mg at 2.10 Å
O ×2; neighbours 6 Mg at 2.10 Å
O ×1; neighbours 2 Co at 2.10 Å, 4 Mg at 2.10 Å
Volume 295.1 Å³ per formula unit, formation energy -2.922 eV/atom

---

### MgZn2Co2O6
Space group P1 (No. 1), 11 atoms in the conventional cell
Cell: a = 5.047 Å, b = 5.214 Å, c = 5.463 Å, α = 68.42 °, β = 71.53 °, γ = 63.04 °
Mg ×1; neighbours 6 O at 2.00–2.52 Å
Zn ×1; neighbours 5 O at 2.00–2.14 Å
Zn ×1; neighbours 6 O at 1.97–2.24 Å
Co ×1; neighbours 4 O at 1.80–2.04 Å
Co ×1; neighbours 4 O at 1.80–1.99 Å
O ×1; neighbours 2 Co at 1.92–1.99 Å, 1 Mg at 2.05 Å, 1 Zn at 2.17 Å
O ×1; neighbours 1 Co at 1.80 Å, 1 Mg at 2.08 Å, 2 Zn at 2.12–2.17 Å
O ×1; neighbours 1 Co at 1.81 Å, 2 Zn at 1.97–2.14 Å, 1 Mg at 2.00 Å
O ×1; neighbours 1 Co at 1.83 Å, 2 Zn at 1.98–2.00 Å, 1 Mg at 2.09 Å
O ×1; neighbours 1 Co at 1.80 Å, 2 Zn at 2.03–2.21 Å, 1 Mg at 2.08 Å
O ×1; neighbours 2 Co at 1.93–2.04 Å, 2 Zn at 2.04–2.24 Å, 1 Mg at 2.52 Å
Volume 117.2 Å³ per formula unit, formation energy -1.597 eV/atom

---

### MgZnCo4O8
Space group Cm (No. 8), 28 atoms in the conventional cell
Cell: a = 14.686 Å, b = 2.860 Å, c = 8.382 Å, β = 124.10 °
Mg ×2; neighbours 4 O at 1.89–1.95 Å
Zn ×2; neighbours 6 O at 1.93–2.34 Å
Co ×2; neighbours 6 O at 1.84–1.93 Å
Co ×2; neighbours 4 O at 1.91–1.97 Å
Co ×2; neighbours 6 O at 1.86–1.90 Å
Co ×2; neighbours 5 O at 1.83–2.07 Å
O ×2; neighbours 3 Co at 1.83–1.89 Å
O ×2; neighbours 3 Co at 1.84–1.86 Å
O ×2; neighbours 2 Mg at 1.95 Å, 2 Co at 1.97 Å
O ×2; neighbours 3 Co at 1.92 Å, 1 Zn at 2.03 Å
O ×2; neighbours 3 Co at 1.91–2.07 Å, 1 Mg at 1.92 Å
O ×2; neighbours 1 Mg at 1.89 Å, 1 Co at 1.90 Å, 2 Zn at 1.93 Å
O ×2; neighbours 3 Co at 1.93–1.95 Å, 2 Zn at 2.20 Å
O ×2; neighbours 3 Co at 1.90 Å, 1 Zn at 2.34 Å
Volume 145.8 Å³ per formula unit, formation energy -1.406 eV/atom

---

### MgZnCo4O8
Space group P1 (No. 1), 14 atoms in the conventional cell
Cell: a = 2.851 Å, b = 7.151 Å, c = 7.220 Å, α = 85.95 °, β = 82.58 °, γ = 79.25 °
Mg ×1; neighbours 6 O at 1.94–2.24 Å
Zn ×1; neighbours 4 O at 1.89–2.05 Å
Co ×1; neighbours 6 O at 1.86–2.00 Å
Co ×1; neighbours 4 O at 1.81–1.93 Å
Co ×1; neighbours 5 O at 1.81–2.01 Å
Co ×1; neighbours 6 O at 1.87–1.94 Å
O ×1; neighbours 3 Co at 1.94–1.99 Å, 2 Mg at 2.10–2.24 Å
O ×1; neighbours 3 Co at 1.81–1.87 Å
O ×1; neighbours 3 Co at 1.81–1.87 Å
O ×1; neighbours 3 Co at 1.91–2.00 Å, 1 Zn at 2.05 Å
O ×1; neighbours 3 Co at 1.87–1.90 Å, 1 Mg at 2.07 Å
O ×1; neighbours 2 Zn at 1.89–1.95 Å, 2 Mg at 1.94–1.99 Å
O ×1; neighbours 3 Co at 1.87 Å, 1 Zn at 1.96 Å
O ×1; neighbours 3 Co at 1.93–2.01 Å, 1 Mg at 2.21 Å
Volume 143.2 Å³ per formula unit, formation energy -1.435 eV/atom